Crystal structures of Ba2GdNbO6 (calculated, ±1.5 kcal/mol)

A) Fm-3m, 152.1 Å³ per formula unit, relative energy 1.3 kcal/mol
   Ba: 12 O at 3.00 Å
   Gd: 6 O at 2.25 Å
   Nb: 6 O at 1.99 Å
   O: 1 Nb at 1.99 Å, 1 Gd at 2.25 Å, 4 Ba at 3.00 Å
B) I4/m, 151.2 Å³ per formula unit, relative energy 0.0 kcal/mol
   Ba: 12 O at 2.80–3.22 Å
   Gd: 6 O at 2.27 Å
   Nb: 6 O at 1.99 Å
   O: 1 Nb at 1.99 Å, 1 Gd at 2.27 Å, 4 Ba at 2.80–3.22 Å
   O: 1 Nb at 1.99 Å, 1 Gd at 2.27 Å, 4 Ba at 2.98 Å